Relaxed crystal structures (calculated, ±1.2 kcal/mol per atom)

Tl2MnH8P4O16
Space group P-1 (No. 2), 31 atoms in the conventional cell
Cell: a = 6.914 Å, b = 7.473 Å, c = 7.747 Å, α = 80.12 °, β = 71.89 °, γ = 84.08 °
Mn ×1 at 0.5000 0.5000 0.0000; neighbours 6 O at 2.14–2.20 Å
Tl ×2 at 0.8956 0.2692 0.2044; neighbours 6 O at 2.83–3.06 Å
P ×2 at 0.2470 0.8106 0.2552; neighbours 4 O at 1.50–1.61 Å
P ×2 at 0.6650 0.7271 0.2604; neighbours 4 O at 1.49–1.60 Å
H ×2 at 0.9412 0.7347 0.4201; neighbours 1 O at 1.01 Å
H ×2 at 0.7366 0.9549 0.0414; neighbours 1 O at 1.01 Å
H ×2 at 0.3771 0.3068 0.3598; neighbours 1 O at 0.98 Å
H ×2 at 0.3884 0.1733 0.2199; neighbours 1 O at 0.98 Å
O ×2 at 0.2694 0.0038 0.1607; neighbours 1 P at 1.50 Å, 1 Tl at 3.06 Å
O ×2 at 0.0598 0.7953 0.4310; neighbours 1 H at 1.01 Å, 1 P at 1.56 Å, 1 Tl at 2.89 Å
O ×2 at 0.2499 0.6725 0.1354; neighbours 1 P at 1.50 Å, 1 Mn at 2.15 Å, 1 Tl at 3.05 Å
O ×2 at 0.4251 0.7614 0.3513; neighbours 2 P at 1.60 Å
O ×2 at 0.7475 0.6559 0.4168; neighbours 1 P at 1.49 Å
O ×2 at 0.7501 0.9182 0.1690; neighbours 1 H at 1.01 Å, 1 P at 1.57 Å, 1 Tl at 2.99 Å
O ×2 at 0.6995 0.6076 0.1151; neighbours 1 P at 1.50 Å, 1 Mn at 2.14 Å, 1 Tl at 2.83 Å
O ×2 at 0.4482 0.2803 0.2356; neighbours 2 H at 0.98 Å, 1 Mn at 2.20 Å, 1 Tl at 3.02 Å
Volume 374.3 Å³ per formula unit, formation energy -1312 kcal/mol

---

MnV2H8P2O14
Space group I4/m (No. 87), 54 atoms in the conventional cell
Cell: a = 6.244 Å, c = 13.520 Å
Mn ×2 at 0.0000 0.0000 0.0000; neighbours 6 O at 2.16 Å
V ×4 at 0.5000 0.5000 0.2214; neighbours 5 O at 1.60–1.97 Å
P ×4 at 0.5000 0.0000 0.2500; neighbours 4 O at 1.54 Å
H ×16 at 0.6793 0.8796 0.4414; neighbours 1 O at 0.97 Å
O ×16 at 0.4864 0.8034 0.1821; neighbours 1 P at 1.54 Å, 1 V at 1.97 Å
O ×4 at 0.5000 0.5000 0.3397; neighbours 1 V at 1.60 Å, 1 Mn at 2.17 Å
O ×8 at 0.1892 0.2892 0.0000; neighbours 2 H at 0.97 Å, 1 Mn at 2.16 Å
Volume 263.6 Å³ per formula unit, formation energy -1193 kcal/mol
Same arrangement of atoms: CoV2H8P2O14, MgV2H8P2O14

---

ZnMn2H2P2O9
Space group P2_1/c (No. 14), 64 atoms in the conventional cell
Cell: a = 8.146 Å, b = 10.127 Å, c = 9.387 Å, β = 118.22 °
Mn ×4 at 0.9183 0.1393 0.5333; neighbours 6 O at 2.13–2.46 Å
Mn ×4 at 0.7615 0.1182 0.7809; neighbours 6 O at 2.12–2.23 Å
Zn ×4 at 0.5656 0.8799 0.9378; neighbours 5 O at 1.95–2.31 Å
P ×4 at 0.8762 0.4152 0.6725; neighbours 4 O at 1.53–1.56 Å
P ×4 at 0.5250 0.8247 0.6366; neighbours 4 O at 1.53–1.55 Å
H ×4 at 0.7695 0.8712 0.5012; neighbours 1 O at 0.99 Å
H ×4 at 0.6981 0.9056 0.3220; neighbours 1 O at 0.97 Å
O ×4 at 0.6724 0.4671 0.5930; neighbours 1 P at 1.56 Å, 2 Zn at 2.02 Å
O ×4 at 0.9119 0.3490 0.5428; neighbours 1 P at 1.53 Å, 2 Mn at 2.13–2.19 Å
O ×4 at 0.8939 0.3150 0.8011; neighbours 1 P at 1.53 Å, 2 Mn at 2.14–2.23 Å
O ×4 at 0.0095 0.5317 0.7475; neighbours 1 P at 1.53 Å, 2 Mn at 2.15–2.19 Å
O ×4 at 0.4729 0.7258 0.7330; neighbours 1 P at 1.54 Å, 1 Mn at 2.15 Å, 1 Zn at 2.31 Å
O ×4 at 0.3508 0.8679 0.4831; neighbours 1 P at 1.53 Å, 2 Mn at 2.13–2.20 Å
O ×4 at 0.6665 0.7663 0.5901; neighbours 1 P at 1.53 Å, 1 Zn at 1.95 Å
O ×4 at 0.6141 0.9402 0.7582; neighbours 1 P at 1.55 Å, 1 Zn at 2.00 Å, 1 Mn at 2.12 Å
O ×4 at 0.8060 0.9165 0.4276; neighbours 2 H at 0.97 Å, 2 Mn at 2.17–2.46 Å
Volume 170.6 Å³ per formula unit, formation energy -813 kcal/mol

---

PbMnVHO5
Space group Pnma (No. 62), 36 atoms in the conventional cell
Cell: a = 7.610 Å, b = 6.161 Å, c = 9.464 Å
Mn ×4 at 0.5000 0.5000 0.5000; neighbours 6 O at 2.08–2.20 Å
V ×4 at 0.6371 0.7500 0.1907; neighbours 4 O at 1.66–1.76 Å
H ×4 at 0.7714 0.7500 0.5278; neighbours 1 O at 0.98 Å
Pb ×4 at 0.6367 0.7500 0.8225; neighbours 7 O at 2.34–2.86 Å
O ×4 at 0.5408 0.2500 0.9106; neighbours 1 V at 1.66 Å, 1 Pb at 2.86 Å
O ×8 at 0.6296 0.5120 0.2931; neighbours 1 V at 1.76 Å, 1 Mn at 2.19 Å, 2 Pb at 2.42–2.81 Å
O ×4 at 0.6581 0.7500 0.5762; neighbours 1 H at 0.98 Å, 2 Mn at 2.08 Å, 1 Pb at 2.34 Å
O ×4 at 0.6861 0.2500 0.5730; neighbours 1 V at 1.75 Å, 2 Mn at 2.20 Å, 1 Pb at 2.73 Å
Volume 110.9 Å³ per formula unit, formation energy -403 kcal/mol

---

Pb2MnV2HO9
Space group P2_1/m (No. 11), 30 atoms in the conventional cell
Cell: a = 7.643 Å, b = 6.171 Å, c = 8.635 Å, β = 111.01 °
Mn ×2 at 0.0000 0.0000 0.0000; neighbours 6 O at 1.90–2.15 Å
V ×2 at 0.0368 0.7500 0.3363; neighbours 4 O at 1.66–1.77 Å
V ×2 at 0.4489 0.7500 0.1759; neighbours 4 O at 1.68–1.74 Å
H ×2 at 0.7323 0.7500 0.9703; neighbours 1 O at 0.99 Å
Pb ×2 at 0.2705 0.7500 0.7497; neighbours 8 O at 2.50–2.93 Å
Pb ×2 at 0.6608 0.7500 0.5865; neighbours 7 O at 2.55–2.81 Å
O ×2 at 0.8314 0.7500 0.9211; neighbours 1 H at 0.99 Å, 2 Mn at 1.97 Å, 1 Pb at 2.71 Å
O ×4 at 0.9776 0.9853 0.2116; neighbours 1 V at 1.77 Å, 1 Mn at 1.90 Å, 1 Pb at 2.61 Å
O ×2 at 0.9225 0.7500 0.4676; neighbours 1 V at 1.66 Å, 2 Pb at 2.55–2.89 Å
O ×2 at 0.2673 0.7500 0.4515; neighbours 1 V at 1.68 Å, 2 Pb at 2.57–2.81 Å
O ×2 at 0.5520 0.7500 0.0339; neighbours 1 V at 1.68 Å, 1 Pb at 2.62 Å
O ×2 at 0.2091 0.7500 0.0661; neighbours 1 V at 1.74 Å, 2 Mn at 2.15 Å, 1 Pb at 2.93 Å
O ×4 at 0.5171 0.9744 0.3036; neighbours 1 V at 1.73 Å, 3 Pb at 2.50–2.68 Å
Volume 190.1 Å³ per formula unit, formation energy -673 kcal/mol

---

Rb2MnH12S2O14
Space group P2_1/c (No. 14), 62 atoms in the conventional cell
Cell: a = 6.220 Å, b = 12.441 Å, c = 9.186 Å, β = 105.52 °
Rb ×4 at 0.6538 0.1517 0.3677; neighbours 10 O at 2.84–3.64 Å
Mn ×2 at 0.0000 0.5000 0.5000; neighbours 6 O at 2.13–2.21 Å
H ×4 at 0.6777 0.4045 0.2767; neighbours 1 O at 0.98 Å
H ×4 at 0.9085 0.3716 0.2482; neighbours 1 O at 0.98 Å
H ×4 at 0.0771 0.3979 0.7774; neighbours 1 O at 0.98 Å
H ×4 at 0.0147 0.3086 0.6533; neighbours 1 O at 0.98 Å
H ×4 at 0.6484 0.5638 0.5973; neighbours 1 O at 0.98 Å
H ×4 at 0.6648 0.6473 0.4745; neighbours 1 O at 0.98 Å
S ×4 at 0.2734 0.3644 0.0946; neighbours 4 O at 1.47 Å
O ×4 at 0.4180 0.2714 0.0881; neighbours 1 S at 1.48 Å, 2 Rb at 2.96–2.99 Å
O ×4 at 0.2340 0.4275 0.9547; neighbours 1 S at 1.47 Å, 3 Rb at 3.09–3.62 Å
O ×4 at 0.3900 0.4331 0.2230; neighbours 1 S at 1.48 Å, 1 Rb at 2.84 Å
O ×4 at 0.0591 0.3263 0.1172; neighbours 1 S at 1.48 Å, 1 Rb at 2.93 Å
O ×4 at 0.8322 0.3846 0.3266; neighbours 2 H at 0.98 Å, 1 Mn at 2.19 Å, 1 Rb at 3.16 Å
O ×4 at 0.9805 0.3825 0.6762; neighbours 2 H at 0.98 Å, 1 Mn at 2.21 Å, 1 Rb at 3.05 Å
O ×4 at 0.6896 0.5714 0.5024; neighbours 2 H at 0.98 Å, 1 Mn at 2.13 Å, 1 Rb at 3.64 Å
Volume 342.5 Å³ per formula unit, formation energy -1080 kcal/mol